## Relaxed crystal structures (computed, machine-learned potential, ±0.03 eV per atom)

### Cd3P6O28
Space group P2_1 (No. 4), 74 atoms in the conventional cell
Cell: a = 6.876 Å, b = 20.759 Å, c = 8.476 Å, β = 106.41 °
Cd ×2; neighbours 4 O at 2.14–2.20 Å
Cd ×2; neighbours 4 O at 2.12–2.15 Å
Cd ×2; neighbours 5 O at 2.11–2.62 Å
P ×2; neighbours 4 O at 1.48–1.60 Å
P ×2; neighbours 4 O at 1.48–1.61 Å
P ×2; neighbours 4 O at 1.48–1.60 Å
P ×2; neighbours 4 O at 1.49–1.60 Å
P ×2; neighbours 4 O at 1.48–1.62 Å
P ×2; neighbours 4 O at 1.46–1.63 Å
O ×2; neighbours 2 P at 1.60 Å
O ×2; neighbours 2 P at 1.60 Å
O ×2; neighbours 2 P at 1.59–1.62 Å
O ×2; neighbours 2 P at 1.57–1.63 Å
O ×2; neighbours 2 P at 1.59–1.61 Å
O ×2; neighbours 2 P at 1.58–1.62 Å
O ×2; neighbours 1 P at 1.48 Å, 1 Cd at 2.14 Å
O ×2; neighbours 1 P at 1.48 Å, 1 Cd at 2.14 Å
O ×2; neighbours 1 P at 1.49 Å, 1 Cd at 2.15 Å
O ×2; neighbours 1 P at 1.48 Å, 1 Cd at 2.12 Å
O ×2; neighbours 1 P at 1.50 Å, 1 Cd at 2.20 Å
O ×2; neighbours 1 P at 1.50 Å, 1 Cd at 2.15 Å
O ×2; neighbours 1 P at 1.48 Å, 1 Cd at 2.13 Å
O ×2; neighbours 1 P at 1.49 Å, 1 Cd at 2.15 Å
O ×2; neighbours 1 P at 1.48 Å, 1 Cd at 2.16 Å
O ×2; neighbours 1 P at 1.50 Å, 1 Cd at 2.11 Å
O ×2; neighbours 1 P at 1.48 Å, 1 Cd at 2.37 Å
O ×2; neighbours 1 P at 1.46 Å
O ×2; neighbours 1 O at 1.20 Å
O ×2; neighbours 1 O at 1.21 Å, 1 Cd at 2.62 Å
O ×2; neighbours 1 O at 1.21 Å
O ×2; neighbours 1 O at 1.21 Å
O ×2; neighbours 1 O at 1.20 Å
O ×2; neighbours 1 O at 1.21 Å
O ×2; neighbours 1 O at 1.21 Å
O ×2; neighbours 1 O at 1.21 Å
O ×2; neighbours 1 Cd at 2.38 Å
O ×2
Volume 580.3 Å³ per formula unit, formation energy -54.00 eV per formula unit

---

### Cd2P6O17
Space group P2_1/c (No. 14), 50 atoms in the conventional cell
Cell: a = 5.458 Å, b = 18.041 Å, c = 7.604 Å, β = 111.70 °
Cd ×4; neighbours 6 O at 2.21–2.38 Å
P ×4; neighbours 4 O at 1.47–1.61 Å
P ×4; neighbours 4 O at 1.46–1.57 Å
P ×4; neighbours 4 O at 1.46–1.62 Å
O ×4; neighbours 1 P at 1.49 Å, 2 Cd at 2.31–2.38 Å
O ×4; neighbours 1 P at 1.47 Å, 1 Cd at 2.21 Å
O ×2; neighbours 2 P at 1.56 Å
O ×4; neighbours 2 P at 1.57–1.61 Å
O ×4; neighbours 1 P at 1.46 Å, 1 Cd at 2.28 Å
O ×4; neighbours 2 P at 1.56–1.62 Å
O ×4; neighbours 1 P at 1.47 Å, 1 Cd at 2.21 Å
O ×4; neighbours 1 P at 1.46 Å, 1 Cd at 2.22 Å
O ×4; neighbours 2 P at 1.56–1.61 Å
Volume 347.9 Å³ per formula unit, formation energy -57.15 eV per formula unit

---

### CdP4O11
Space group P-1 (No. 2), 64 atoms in the conventional cell
Cell: a = 9.351 Å, b = 9.391 Å, c = 10.810 Å, α = 108.79 °, β = 108.86 °, γ = 90.13 °
Cd ×2; neighbours 6 O at 2.21–2.36 Å
Cd ×2; neighbours 6 O at 2.22–2.35 Å
P ×2; neighbours 4 O at 1.47–1.63 Å
P ×2; neighbours 4 O at 1.46–1.58 Å
P ×2; neighbours 4 O at 1.46–1.58 Å
P ×2; neighbours 4 O at 1.45–1.58 Å
P ×2; neighbours 4 O at 1.45–1.57 Å
P ×2; neighbours 4 O at 1.47–1.61 Å
P ×2; neighbours 4 O at 1.47–1.62 Å
P ×2; neighbours 4 O at 1.47–1.63 Å
O ×2; neighbours 1 P at 1.47 Å, 1 Cd at 2.26 Å
O ×2; neighbours 1 P at 1.46 Å, 1 Cd at 2.35 Å
O ×2; neighbours 2 P at 1.57–1.63 Å
O ×2; neighbours 1 P at 1.47 Å, 1 Cd at 2.22 Å
O ×2; neighbours 2 P at 1.56–1.61 Å
O ×2; neighbours 2 P at 1.55–1.61 Å
O ×2; neighbours 2 P at 1.56–1.63 Å
O ×2; neighbours 2 P at 1.54–1.61 Å
O ×2; neighbours 2 P at 1.57 Å
O ×2; neighbours 1 P at 1.45 Å, 1 Cd at 2.28 Å
O ×2; neighbours 2 P at 1.55–1.62 Å
O ×2; neighbours 2 P at 1.58 Å
O ×2; neighbours 1 P at 1.47 Å, 1 Cd at 2.21 Å
O ×2; neighbours 1 P at 1.45 Å, 1 Cd at 2.34 Å
O ×2; neighbours 2 P at 1.54–1.61 Å
O ×2; neighbours 2 P at 1.55–1.61 Å
O ×2; neighbours 1 P at 1.48 Å, 1 Cd at 2.27 Å
O ×2; neighbours 1 P at 1.47 Å, 1 Cd at 2.23 Å
O ×2; neighbours 1 P at 1.46 Å, 1 Cd at 2.36 Å
O ×2; neighbours 1 P at 1.47 Å, 1 Cd at 2.22 Å
O ×2; neighbours 1 P at 1.47 Å, 1 Cd at 2.22 Å
O ×2; neighbours 1 P at 1.47 Å, 1 Cd at 2.22 Å
Volume 211.1 Å³ per formula unit, formation energy -36.55 eV per formula unit

---

### Cd3P2O8
Space group P2_1/c (No. 14), 156 atoms in the conventional cell
Cell: a = 9.141 Å, b = 10.310 Å, c = 22.053 Å, β = 104.56 °
Cd ×4; neighbours 5 O at 2.19–2.32 Å
Cd ×4; neighbours 6 O at 2.21–2.46 Å
Cd ×4; neighbours 5 O at 2.21–2.27 Å
Cd ×4; neighbours 5 O at 2.14–2.27 Å
Cd ×4; neighbours 6 O at 2.22–2.55 Å
Cd ×4; neighbours 6 O at 2.25–2.62 Å
Cd ×4; neighbours 5 O at 2.18–2.38 Å
Cd ×4; neighbours 5 O at 2.21–2.30 Å
Cd ×4; neighbours 5 O at 2.22–2.31 Å
P ×4; neighbours 4 O at 1.53 Å
P ×4; neighbours 4 O at 1.54 Å
P ×4; neighbours 4 O at 1.53–1.55 Å
P ×4; neighbours 4 O at 1.53 Å
P ×4; neighbours 4 O at 1.53 Å
P ×4; neighbours 4 O at 1.53–1.56 Å
O ×4; neighbours 1 P at 1.54 Å, 2 Cd at 2.24–2.26 Å
O ×4; neighbours 1 P at 1.54 Å, 2 Cd at 2.18–2.22 Å
O ×4; neighbours 1 P at 1.55 Å, 3 Cd at 2.30–2.62 Å
O ×4; neighbours 1 P at 1.54 Å, 2 Cd at 2.21 Å
O ×4; neighbours 1 P at 1.53 Å, 2 Cd at 2.26–2.30 Å
O ×4; neighbours 1 P at 1.56 Å, 2 Cd at 2.28–2.30 Å
O ×4; neighbours 1 P at 1.54 Å, 2 Cd at 2.22 Å
O ×4; neighbours 1 P at 1.53 Å, 2 Cd at 2.27 Å
O ×4; neighbours 1 P at 1.54 Å, 2 Cd at 2.25–2.28 Å
O ×4; neighbours 1 P at 1.53 Å, 2 Cd at 2.27–2.38 Å
O ×4; neighbours 1 P at 1.53 Å, 2 Cd at 2.25–2.33 Å
O ×4; neighbours 1 P at 1.53 Å, 2 Cd at 2.14–2.55 Å
O ×4; neighbours 1 P at 1.54 Å, 2 Cd at 2.23–2.26 Å
O ×4; neighbours 1 P at 1.54 Å, 2 Cd at 2.21–2.31 Å
O ×4; neighbours 1 P at 1.54 Å, 1 Cd at 2.22 Å
O ×4; neighbours 1 P at 1.53 Å, 2 Cd at 2.22–2.46 Å
O ×4; neighbours 1 P at 1.54 Å, 2 Cd at 2.25–2.31 Å
O ×4; neighbours 1 P at 1.54 Å, 2 Cd at 2.25–2.32 Å
O ×4; neighbours 1 P at 1.54 Å, 2 Cd at 2.18–2.28 Å
O ×4; neighbours 1 P at 1.54 Å, 2 Cd at 2.18–2.29 Å
O ×4; neighbours 1 P at 1.54 Å, 2 Cd at 2.21–2.26 Å
O ×4; neighbours 1 P at 1.53 Å, 2 Cd at 2.22–2.34 Å
O ×4; neighbours 1 P at 1.55 Å, 2 Cd at 2.27–2.34 Å
O ×4; neighbours 1 P at 1.55 Å, 2 Cd at 2.19–2.23 Å
Volume 167.6 Å³ per formula unit, formation energy -28.03 eV per formula unit

---

### Rb2CdP2O7
Space group P2_1/c (No. 14), 48 atoms in the conventional cell
Cell: a = 5.353 Å, b = 9.867 Å, c = 15.449 Å, β = 92.72 °
Rb ×4; neighbours 8 O at 2.86–3.19 Å
Rb ×4; neighbours 8 O at 2.72–3.73 Å
Cd ×4; neighbours 5 O at 2.16–2.28 Å
P ×4; neighbours 4 O at 1.51–1.62 Å
P ×4; neighbours 4 O at 1.50–1.65 Å
O ×4; neighbours 1 P at 1.52 Å, 1 Cd at 2.21 Å, 2 Rb at 2.87–2.97 Å
O ×4; neighbours 1 P at 1.52 Å, 1 Cd at 2.28 Å, 2 Rb at 2.86–3.11 Å
O ×4; neighbours 1 P at 1.52 Å, 1 Cd at 2.20 Å, 2 Rb at 2.87–2.93 Å
O ×4; neighbours 2 P at 1.62–1.65 Å, 2 Rb at 3.06–3.32 Å
O ×4; neighbours 1 P at 1.51 Å, 1 Cd at 2.25 Å, 2 Rb at 2.91–3.15 Å
O ×4; neighbours 1 P at 1.52 Å, 1 Cd at 2.16 Å, 2 Rb at 2.98–3.19 Å
O ×4; neighbours 1 P at 1.50 Å, 4 Rb at 2.72–3.73 Å
Volume 203.8 Å³ per formula unit, formation energy -29.23 eV per formula unit

---

### Cd2SiP4O14
Space group C2/c (No. 15), 84 atoms in the conventional cell
Cell: a = 17.231 Å, b = 5.130 Å, c = 12.470 Å, β = 103.47 °
Cd ×8; neighbours 6 O at 2.18–2.33 Å
Si ×4; neighbours 4 O at 1.59 Å
P ×8; neighbours 4 O at 1.48–1.60 Å
P ×8; neighbours 4 O at 1.48–1.59 Å
O ×8; neighbours 1 P at 1.55 Å, 1 Si at 1.59 Å
O ×8; neighbours 2 P at 1.59 Å
O ×8; neighbours 1 P at 1.56 Å, 1 Si at 1.61 Å
O ×8; neighbours 1 P at 1.48 Å, 1 Cd at 2.19 Å
O ×8; neighbours 1 P at 1.50 Å, 2 Cd at 2.32 Å
O ×8; neighbours 1 P at 1.51 Å, 2 Cd at 2.31–2.32 Å
O ×8; neighbours 1 P at 1.48 Å, 1 Cd at 2.18 Å
Volume 268.0 Å³ per formula unit, formation energy -51.09 eV per formula unit

* * *

## Relaxed crystal structure (±0.03 eV/atom)

SrCdP2O7
Space group P2_1/c (No. 14), 44 atoms in the conventional cell
Cell: a = 5.415 Å, b = 8.507 Å, c = 13.926 Å, β = 112.80 °
Sr ×4 at 0.4884 0.8269 0.2712; neighbours 8 O at 2.53–2.82 Å
Cd ×4 at 0.7797 0.8580 0.5952; neighbours 5 O at 2.17–2.33 Å
P ×4 at 0.1746 0.7149 0.9750; neighbours 4 O at 1.51–1.60 Å
P ×4 at 0.0685 0.9695 0.8276; neighbours 4 O at 1.51–1.60 Å
O ×4 at 0.2791 0.6171 0.9064; neighbours 1 P at 1.53 Å, 1 Cd at 2.23 Å, 1 Sr at 2.59 Å
O ×4 at 0.8878 0.6716 0.9570; neighbours 1 P at 1.52 Å, 1 Cd at 2.23 Å, 1 Sr at 2.65 Å
O ×4 at 0.3688 0.7072 0.0875; neighbours 1 P at 1.51 Å, 1 Cd at 2.26 Å, 1 Sr at 2.59 Å
O ×4 at 0.2737 0.9447 0.7802; neighbours 1 P at 1.51 Å, 2 Sr at 2.58–2.61 Å
O ×4 at 0.1824 0.6060 0.4422; neighbours 2 P at 1.60 Å
O ×4 at 0.0143 0.3605 0.3430; neighbours 1 P at 1.51 Å, 1 Cd at 2.17 Å, 1 Sr at 2.58 Å
O ×4 at 0.8032 0.6108 0.2651; neighbours 1 P at 1.52 Å, 1 Cd at 2.33 Å, 2 Sr at 2.53–2.82 Å
Volume 147.9 Å³ per formula unit, formation energy -2.709 eV/atom